## Crystal structures (computed, machine-learned potential, ±0.7 kcal/mol per atom)

### Li8CrO6
Space group P-1 (No. 2), 30 atoms in the conventional cell
Cell: a = 5.261 Å, b = 5.734 Å, c = 9.214 Å, α = 74.48 °, β = 89.89 °, γ = 63.19 °
Li ×2 at 0.5086 0.9877 0.1699; neighbours 6 O at 2.10–2.26 Å
Li ×2 at 0.0197 0.9693 0.6774; neighbours 6 O at 2.03–2.37 Å
Li ×2 at 0.0026 0.6464 0.2447; neighbours 4 O at 1.87–2.00 Å
Li ×2 at 0.5157 0.6433 0.7456; neighbours 4 O at 1.85–2.04 Å
Li ×2 at 0.0136 0.3545 0.1174; neighbours 4 O at 1.86–2.03 Å
Li ×2 at 0.5228 0.3493 0.6203; neighbours 4 O at 1.86–2.03 Å
Li ×2 at 0.9611 0.3500 0.4503; neighbours 4 O at 1.87–2.06 Å
Li ×2 at 0.4625 0.3541 0.9492; neighbours 4 O at 1.85–2.00 Å
Cr ×1 at 0.5000 0.0000 0.5000; neighbours 6 O at 1.93–2.01 Å
Cr ×1 at 0.0000 0.0000 0.0000; neighbours 6 O at 1.93–2.01 Å
O ×2 at 0.2154 0.2375 0.3103; neighbours 6 Li at 1.85–2.26 Å, 1 Cr at 2.01 Å
O ×2 at 0.7321 0.2268 0.8150; neighbours 6 Li at 1.87–2.25 Å, 1 Cr at 1.94 Å
O ×2 at 0.8150 0.7704 0.0437; neighbours 6 Li at 1.87–2.26 Å, 1 Cr at 1.93 Å
O ×2 at 0.3209 0.7654 0.5449; neighbours 6 Li at 1.86–2.37 Å, 1 Cr at 1.93 Å
O ×2 at 0.7553 0.7719 0.3859; neighbours 6 Li at 1.87–2.25 Å, 1 Cr at 1.94 Å
O ×2 at 0.2675 0.7630 0.8838; neighbours 6 Li at 1.85–2.19 Å, 1 Cr at 2.01 Å
Volume 118.4 Å³ per formula unit, formation energy -728 kcal/mol

### Li12Cr5O16
Space group P1 (No. 1), 33 atoms in the conventional cell
Cell: a = 5.710 Å, b = 5.721 Å, c = 9.457 Å, α = 89.94 °, β = 90.00 °, γ = 60.09 °
Li ×1 at 0.0158 0.9899 0.9503; neighbours 4 O at 1.77–1.98 Å
Li ×1 at 0.1849 0.6543 0.2632; neighbours 6 O at 1.98–2.17 Å
Li ×1 at 0.3945 0.7815 0.0419; neighbours 6 O at 1.87–2.45 Å
Li ×1 at 0.3514 0.8382 0.7646; neighbours 6 O at 1.98–2.30 Å
Li ×1 at 0.1914 0.6448 0.5107; neighbours 5 O at 2.04–2.12 Å
Li ×1 at 0.6731 0.6447 0.2566; neighbours 6 O at 1.97–2.16 Å
Li ×1 at 0.8321 0.7835 0.0400; neighbours 6 O at 1.93–2.29 Å
Li ×1 at 0.3517 0.3250 0.7453; neighbours 6 O at 2.02–2.24 Å
Li ×1 at 0.1679 0.1609 0.5347; neighbours 6 O at 1.95–2.15 Å
Li ×1 at 0.8216 0.8430 0.7686; neighbours 6 O at 1.97–2.28 Å
Li ×1 at 0.8314 0.3497 0.0438; neighbours 6 O at 1.86–2.23 Å
Li ×1 at 0.6900 0.1638 0.5365; neighbours 6 O at 1.95–2.27 Å
Cr ×1 at 0.1804 0.1602 0.2744; neighbours 6 O at 1.83–2.00 Å
Cr ×1 at 0.6792 0.1541 0.2721; neighbours 6 O at 1.94–2.03 Å
Cr ×1 at 0.6604 0.7040 0.5151; neighbours 6 O at 1.76–2.22 Å
Cr ×1 at 0.3462 0.3341 0.0094; neighbours 6 O at 1.75–2.09 Å
Cr ×1 at 0.8450 0.3606 0.7615; neighbours 6 O at 1.73–2.33 Å
O ×1 at 0.3424 0.8414 0.3958; neighbours 2 Cr at 1.94 Å, 4 Li at 2.04–2.12 Å
O ×1 at 0.0422 0.4556 0.1468; neighbours 4 Li at 1.87–2.10 Å, 2 Cr at 1.90–2.00 Å
O ×1 at 0.5168 0.9811 0.6314; neighbours 1 Cr at 1.76 Å, 5 Li at 1.95–2.02 Å
O ×1 at 0.1864 0.6386 0.9156; neighbours 1 Cr at 1.75 Å, 6 Li at 1.77–2.30 Å
O ×1 at 0.8329 0.8240 0.3997; neighbours 2 Cr at 1.82–2.03 Å, 4 Li at 2.06–2.17 Å
O ×1 at 0.5154 0.4642 0.1463; neighbours 4 Li at 1.86–1.98 Å, 2 Cr at 1.94–1.97 Å
O ×1 at 0.5363 0.5056 0.6379; neighbours 2 Cr at 1.92–1.98 Å, 4 Li at 1.95–2.10 Å
O ×1 at 0.1709 0.1802 0.8889; neighbours 5 Li at 1.81–2.45 Å, 2 Cr at 1.99–2.02 Å
O ×1 at 0.3425 0.3056 0.3813; neighbours 2 Cr at 1.83–1.96 Å, 4 Li at 2.06–2.27 Å
O ×1 at 0.6940 0.6154 0.8853; neighbours 1 Cr at 1.73 Å, 5 Li at 1.99–2.11 Å
O ×1 at 0.5025 0.0047 0.1475; neighbours 3 Li at 1.95–2.06 Å, 3 Cr at 2.00–2.09 Å
O ×1 at 0.9860 0.5081 0.6443; neighbours 2 Cr at 1.81–2.03 Å, 4 Li at 2.01–2.12 Å
O ×1 at 0.8440 0.3262 0.3895; neighbours 3 Cr at 1.99–2.22 Å, 3 Li at 2.02–2.11 Å
O ×1 at 0.6602 0.1608 0.9042; neighbours 5 Li at 1.81–2.27 Å, 2 Cr at 1.85–2.33 Å
O ×1 at 0.9808 0.0451 0.6825; neighbours 1 Cr at 1.74 Å, 4 Li at 1.97–2.06 Å
O ×1 at 0.0156 0.0015 0.1593; neighbours 2 Cr at 1.94–1.98 Å, 5 Li at 1.98–2.29 Å
Volume 267.8 Å³ per formula unit, formation energy -1634 kcal/mol

### LiCr2O4
Space group C2 (No. 5), 14 atoms in the conventional cell
Cell: a = 6.286 Å, b = 7.863 Å, c = 2.824 Å, β = 93.08 °
Li ×2 at 0.5000 0.2062 0.5000; neighbours 4 O at 1.83–2.00 Å
Cr ×2 at 0.5000 0.9202 0.0000; neighbours 5 O at 1.74–2.02 Å
Cr ×2 at 0.5000 0.5168 0.5000; neighbours 6 O at 1.90–2.01 Å
O ×2 at 0.5000 0.3546 0.0000; neighbours 2 Li at 1.83 Å, 2 Cr at 1.90 Å
O ×2 at 0.5000 0.6985 0.0000; neighbours 3 Cr at 1.74–2.01 Å
O ×4 at 0.3166 0.9991 0.5214; neighbours 3 Cr at 1.84–2.02 Å, 1 Li at 2.00 Å
Volume 69.7 Å³ per formula unit, formation energy -330 kcal/mol

### Li2Cr2O9
Space group C2/c (No. 15), 52 atoms in the conventional cell
Cell: a = 13.758 Å, b = 7.742 Å, c = 6.348 Å, β = 100.51 °
Li ×8 at 0.7155 0.1171 0.3608; neighbours 6 O at 1.99–2.24 Å
Cr ×8 at 0.6152 0.3155 0.8702; neighbours 5 O at 1.60–2.09 Å
O ×8 at 0.6085 0.2433 0.1037; neighbours 1 Cr at 1.60 Å, 1 Li at 2.22 Å
O ×8 at 0.7010 0.4598 0.8957; neighbours 1 Cr at 1.61 Å, 2 Li at 2.13–2.24 Å
O ×8 at 0.6543 0.1220 0.7689; neighbours 1 O at 1.44 Å, 1 Cr at 1.75 Å, 1 Li at 2.07 Å
O ×4 at 0.0000 0.9010 0.7500; neighbours 2 Cr at 1.76 Å
O ×8 at 0.6529 0.2301 0.5841; neighbours 1 O at 1.44 Å, 2 Li at 1.99–2.14 Å, 1 Cr at 2.09 Å
Volume 166.2 Å³ per formula unit, formation energy -414 kcal/mol